## Relaxed crystal structure (computed, ±0.7 kcal/mol per atom)

Tm2Si2O7
Space group P-1 (No. 2), 44 atoms in the conventional cell
Cell: a = 6.547 Å, b = 6.566 Å, c = 11.892 Å, α = 94.34 °, β = 91.17 °, γ = 92.13 °
Tm ×2 at 0.8245 0.3258 0.1103
Tm ×2 at 0.8681 0.7187 0.6343
Tm ×2 at 0.6165 0.5916 0.3580
Tm ×2 at 0.5445 0.8281 0.1156
Si ×2 at 0.6431 0.1258 0.3799
Si ×2 at 0.1214 0.7758 0.4053
Si ×2 at 0.0093 0.8337 0.1744
Si ×2 at 0.6569 0.6484 0.8857
O ×2 at 0.5044 0.4845 0.8138
O ×2 at 0.5012 0.8346 0.9183
O ×2 at 0.8528 0.7124 0.8161
O ×2 at 0.7281 0.5833 0.0074
O ×2 at 0.5709 0.9155 0.3103
O ×2 at 0.4619 0.2742 0.4230
O ×2 at 0.7895 0.2826 0.3128
O ×2 at 0.7836 0.0715 0.4897
O ×2 at 0.1502 0.0131 0.8752
O ×2 at 0.1181 0.3648 0.7863
O ×2 at 0.8022 0.2073 0.9077
O ×2 at 0.9028 0.0656 0.6951
O ×2 at 0.0884 0.3253 0.5512
O ×2 at 0.7281 0.4043 0.6239
Volume 127.3 Å³ per formula unit, formation energy -917 kcal/mol